## Relaxed crystal structures (computed, from a machine-learned potential, ±0.05 eV per atom)

### BaMnPO4F2
Space group P2_1/c (No. 14), 36 atoms in the conventional cell
Cell: a = 5.150 Å, b = 12.693 Å, c = 7.900 Å, β = 116.41 °
Ba ×4 at 0.6473 0.7037 0.1893
Mn ×2 at 0.5000 0.0000 0.0000
Mn ×2 at 0.0000 0.0000 0.5000
P ×4 at 0.1294 0.8906 0.1969
O ×4 at 0.2214 0.7861 0.2981
O ×4 at 0.2868 0.9050 0.0722
O ×4 at 0.1897 0.9828 0.3373
O ×4 at 0.7985 0.8875 0.0606
F ×4 at 0.8355 0.8655 0.4447
F ×4 at 0.6691 0.0626 0.2661
Volume 115.6 Å³ per formula unit, formation energy -27.05 eV per formula unit

---

### CdRe2H26C6N12S6O9
Space group C2/c (No. 15), 248 atoms in the conventional cell
Cell: a = 15.545 Å, b = 13.757 Å, c = 14.442 Å, β = 112.12 °
Cd ×4 at 0.2500 0.7500 0.0000
Re ×8 at 0.1646 0.8386 0.3580
H ×8 at 0.9026 0.9150 0.9040
H ×8 at 0.4345 0.4109 0.8003
H ×8 at 0.5087 0.3813 0.0598
H ×8 at 0.6248 0.3655 0.0785
H ×8 at 0.5642 0.8439 0.1544
H ×8 at 0.4474 0.8266 0.1342
H ×8 at 0.6032 0.8876 0.0190
H ×8 at 0.5160 0.8951 0.8991
H ×8 at 0.2906 0.0963 0.2288
H ×8 at 0.2825 0.9928 0.2939
H ×8 at 0.2911 0.0823 0.0724
H ×8 at 0.3051 0.9687 0.0256
H ×8 at 0.4462 0.8455 0.7278
C ×8 at 0.5392 0.3889 0.9344
C ×8 at 0.4713 0.8603 0.0097
C ×8 at 0.2929 0.9678 0.1607
S ×8 at 0.1236 0.8796 0.8850
S ×8 at 0.3570 0.8547 0.9301
S ×8 at 0.3011 0.8439 0.1779
N ×8 at 0.4515 0.4043 0.8748
N ×8 at 0.5597 0.3828 0.0320
N ×8 at 0.4967 0.8431 0.1069
N ×8 at 0.5351 0.8835 0.9735
N ×8 at 0.2793 0.0238 0.2291
N ×8 at 0.2991 0.0096 0.0812
O ×8 at 0.2734 0.8929 0.3957
O ×8 at 0.5941 0.3837 0.2441
O ×8 at 0.6175 0.3624 0.4468
O ×8 at 0.6739 0.2128 0.3485
O ×4 at 0.5000 0.8878 0.7500
Volume 715.2 Å³ per formula unit, formation energy -30.82 eV per formula unit

---

### NbCrGa
Space group Amm2 (No. 38), 24 atoms in the conventional cell
Cell: a = 7.978 Å, b = 4.983 Å, c = 8.898 Å
Nb ×4 at 0.8154 0.5000 0.1688
Nb ×4 at 0.6969 0.0000 0.3343
Cr ×4 at 0.7616 0.5000 0.4912
Cr ×4 at 0.0000 0.7511 0.4211
Ga ×2 at 0.0000 0.0000 0.1773
Ga ×4 at 0.5000 0.7468 0.0821
Ga ×2 at 0.5000 0.5000 0.3278
Volume 44.2 Å³ per formula unit, formation energy -0.66 eV per formula unit